Crystal structures (calculated, from a machine-learned potential, ±5 kJ/mol per atom)

Dy3InC
Space group Pm-3m (No. 221), 5 atoms in the conventional cell
Cell: a = 4.870 Å
Dy ×3 at 0.0000 0.5000 0.0000; neighbours 2 C at 2.43 Å, 4 In at 3.44 Å, 8 Dy at 3.44 Å
In ×1 at 0.5000 0.5000 0.5000; neighbours 12 Dy at 3.44 Å
C ×1 at 0.0000 0.0000 0.0000; neighbours 6 Dy at 2.43 Å
Volume 115.5 Å³ per formula unit, formation energy -316 kJ/mol
Same arrangement of atoms: Pt3SnC, Fe3SnC, Mn3AlN, Co3SnC

---

La3DyC8
Space group P4/mmm (No. 123), 12 atoms in the conventional cell
Cell: a = 3.863 Å, c = 12.931 Å
La ×2 at 0.5000 0.5000 0.7508; neighbours 10 C at 2.58–2.83 Å, 8 La at 3.86–4.24 Å, 4 Dy at 4.22 Å
La ×1 at 0.0000 0.0000 0.5000; neighbours 10 C at 2.69–2.81 Å, 12 La at 3.86–4.24 Å
Dy ×1 at 0.0000 0.0000 0.0000; neighbours 10 C at 2.48–2.81 Å, 4 Dy at 3.86 Å, 8 La at 4.22 Å
C ×2 at 0.0000 0.0000 0.8080; neighbours 1 C at 1.29 Å, 1 Dy at 2.48 Å, 4 La at 2.83 Å
C ×2 at 0.5000 0.5000 0.5498; neighbours 1 C at 1.29 Å, 5 La at 2.60–2.81 Å
C ×2 at 0.0000 0.0000 0.2921; neighbours 1 C at 1.29 Å, 5 La at 2.69–2.79 Å
C ×2 at 0.5000 0.5000 0.0497; neighbours 1 C at 1.28 Å, 1 La at 2.58 Å, 4 Dy at 2.81 Å
Volume 192.9 Å³ per formula unit, formation energy -327 kJ/mol
Same arrangement of atoms: Ce3NdC8

---

Li2DyCPO7
Space group P2_1/m (No. 11), 24 atoms in the conventional cell
Cell: a = 4.667 Å, b = 6.585 Å, c = 9.545 Å, β = 98.30 °
Li ×4 at 0.7062 0.0022 0.3389; neighbours 4 O at 1.94–2.14 Å
Dy ×2 at 0.2360 0.2500 0.1266; neighbours 7 O at 2.22–2.53 Å
P ×2 at 0.2591 0.7500 0.1140; neighbours 4 O at 1.52–1.55 Å
C ×2 at 0.2184 0.2500 0.4231; neighbours 3 O at 1.26–1.31 Å
O ×2 at 0.8153 0.7500 0.4478; neighbours 1 C at 1.26 Å, 2 Li at 1.99 Å
O ×2 at 0.4685 0.2500 0.3822; neighbours 1 C at 1.28 Å, 2 Li at 2.05 Å, 1 Dy at 2.52 Å
O ×2 at 0.9958 0.2500 0.3227; neighbours 1 C at 1.31 Å, 2 Li at 2.14 Å, 1 Dy at 2.32 Å
O ×4 at 0.3884 0.9396 0.1902; neighbours 1 P at 1.52 Å, 1 Li at 1.94 Å, 1 Dy at 2.22 Å
O ×2 at 0.6954 0.2500 0.0440; neighbours 1 P at 1.55 Å, 2 Dy at 2.39–2.53 Å
O ×2 at 0.9278 0.7500 0.1060; neighbours 1 P at 1.54 Å, 1 Dy at 2.24 Å
Volume 145.1 Å³ per formula unit, formation energy -3067 kJ/mol

---

Dy12Mn5C15
Space group P-62m (No. 189), 32 atoms in the conventional cell
Cell: a = 10.416 Å, c = 5.008 Å
Dy ×6 at 0.2695 0.4561 0.0000; neighbours 6 C at 2.34–2.80 Å, 4 Mn at 3.01–4.27 Å, 9 Dy at 3.37–3.71 Å
Dy ×3 at 0.4299 0.0000 0.5000; neighbours 8 C at 2.52–2.73 Å, 4 Mn at 3.09–3.84 Å, 11 Dy at 3.67–3.88 Å
Dy ×3 at 0.7943 0.0000 0.5000; neighbours 4 C at 2.50 Å, 4 Mn at 3.16 Å, 9 Dy at 3.43–3.88 Å
Mn ×3 at 0.1509 0.0000 0.0000; neighbours 3 C at 1.82–1.93 Å, 2 Mn at 2.72 Å, 10 Dy at 3.01–4.27 Å
Mn ×2 at 0.3333 0.6667 0.5000; neighbours 3 C at 1.79 Å, 9 Dy at 3.09–3.17 Å
C ×6 at 0.2803 0.4747 0.5000; neighbours 1 Mn at 1.79 Å, 5 Dy at 2.50–2.72 Å
C ×3 at 0.3255 0.0000 0.0000; neighbours 1 C at 1.35 Å, 1 Mn at 1.82 Å, 4 Dy at 2.43–2.73 Å
C ×3 at 0.4550 0.0000 0.0000; neighbours 1 C at 1.35 Å, 6 Dy at 2.52–2.80 Å
C ×3 at 0.7938 0.0000 0.0000; neighbours 2 Mn at 1.93 Å, 4 Dy at 2.34–2.50 Å
Volume 470.6 Å³ per formula unit, formation energy -1353 kJ/mol
Same arrangement of atoms: Sm12Mn5C15, Ho12Mn5C15, Lu12Mn5C15